# ZOs2Si2 (I4/mmm), Z = Ce, Pr, Nd, Sm, Gd, Tb, Dy, Ho, Er, Tm, Yb and Lu (calculated, machine-learned potential, ±1.2 kcal/mol per atom)

- CeOs2Si2: a 4.173 Å, c 9.772 Å, shortest distance from Z 3.21 Å, formation energy from the elements -83 kcal/mol
- PrOs2Si2: a 4.176 Å, c 9.818 Å, shortest distance from Z 3.22 Å, formation energy from the elements -80 kcal/mol
- NdOs2Si2: a 4.169 Å, c 9.787 Å, shortest distance from Z 3.21 Å, formation energy from the elements -80 kcal/mol
- SmOs2Si2: a 4.160 Å, c 9.705 Å, shortest distance from Z 3.20 Å, formation energy from the elements -80 kcal/mol
- GdOs2Si2: a 4.149 Å, c 9.671 Å, shortest distance from Z 3.19 Å, formation energy from the elements -79 kcal/mol
- TbOs2Si2: a 4.143 Å, c 9.627 Å, shortest distance from Z 3.18 Å, formation energy from the elements -80 kcal/mol
- DyOs2Si2: a 4.142 Å, c 9.594 Å, shortest distance from Z 3.17 Å, formation energy from the elements -81 kcal/mol
- HoOs2Si2: a 4.138 Å, c 9.568 Å, shortest distance from Z 3.16 Å, formation energy from the elements -80 kcal/mol
- ErOs2Si2: a 4.132 Å, c 9.557 Å, shortest distance from Z 3.16 Å, formation energy from the elements -80 kcal/mol
- TmOs2Si2: a 4.131 Å, c 9.535 Å, shortest distance from Z 3.15 Å, formation energy from the elements -78 kcal/mol
- YbOs2Si2: a 4.123 Å, c 9.603 Å, shortest distance from Z 3.16 Å, formation energy from the elements -62 kcal/mol
- LuOs2Si2: a 4.123 Å, c 9.492 Å, shortest distance from Z 3.14 Å, formation energy from the elements -75 kcal/mol

---

# TOs2Si2 (I4/mmm), T = Th, U, Np and Pu (±6 kJ/mol per atom)

{"compound": "ThOs2Si2", "a (Å)": "4.192", "c (Å)": "9.748", "volume per formula unit (Å³)": "85.6", "shortest distance from T (Å)": "3.21", "energy of formation (kJ/mol)": "-363"}
{"compound": "UOs2Si2", "a (Å)": "4.128", "c (Å)": "9.599", "volume per formula unit (Å³)": "81.8", "shortest distance from T (Å)": "3.16", "energy of formation (kJ/mol)": "-280"}
{"compound": "NpOs2Si2", "a (Å)": "4.129", "c (Å)": "9.666", "volume per formula unit (Å³)": "82.4", "shortest distance from T (Å)": "3.16", "energy of formation (kJ/mol)": "-268"}
{"compound": "PuOs2Si2", "a (Å)": "4.123", "c (Å)": "9.736", "volume per formula unit (Å³)": "82.8", "shortest distance from T (Å)": "3.16", "energy of formation (kJ/mol)": "-290"}